Crystal structures (calculated, ±0.05 eV/atom)

### Cs3As5O9
Space group P31m (No. 157), 17 atoms in the conventional cell
Cell: a = 8.458 Å, c = 5.972 Å
Cs ×3 at 0.6294 0.6294 0.9968
As ×2 at 0.6667 0.3333 0.4691
As ×3 at 0.2575 0.2575 0.5016
O ×6 at 0.7165 0.1853 0.6264
O ×3 at 0.3160 0.3160 0.2335
Volume 370.0 Å³ per formula unit, formation energy -1.637 eV/atom

### Na2NiH12S2O14
Space group P2_1/c (No. 14), 62 atoms in the conventional cell
Cell: a = 5.793 Å, b = 12.175 Å, c = 8.602 Å, β = 105.19 °
Na ×4 at 0.3469 0.3579 0.1701
Ni ×2 at 0.0000 0.0000 0.0000
H ×4 at 0.1034 0.1127 0.2758
H ×4 at 0.9527 0.6952 0.6110
H ×4 at 0.3374 0.4246 0.7337
H ×4 at 0.6538 0.0636 0.1043
H ×4 at 0.0751 0.6200 0.7546
H ×4 at 0.3340 0.6476 0.5339
S ×4 at 0.2623 0.8597 0.5750
O ×4 at 0.5998 0.2608 0.8599
O ×4 at 0.0608 0.3769 0.3425
O ×4 at 0.6965 0.1118 0.5813
O ×4 at 0.0037 0.6611 0.0556
O ×4 at 0.6869 0.4297 0.4993
O ×4 at 0.8268 0.9011 0.8140
O ×4 at 0.6572 0.4506 0.8096
Volume 292.8 Å³ per formula unit, formation energy -1.432 eV/atom

### NaAlH2CO5
Space group Imma (No. 74), 40 atoms in the conventional cell
Cell: a = 5.561 Å, b = 6.718 Å, c = 10.350 Å
Na ×4 at 0.0000 0.0000 0.0000
Al ×4 at 0.7500 0.2500 0.7500
H ×8 at 0.5000 0.9503 0.7794
C ×4 at 0.5000 0.2500 0.9979
O ×4 at 0.0000 0.7500 0.6188
O ×8 at 0.7020 0.2500 0.9348
O ×8 at 0.5000 0.0681 0.7242
Volume 96.7 Å³ per formula unit, formation energy -2.076 eV/atom

### CoAlO3
Space group R-3 (No. 148), 30 atoms in the conventional cell
Cell: a = 4.763 Å, c = 12.891 Å
Al ×6 at 0.3333 0.6667 0.5207
Co ×6 at 0.0000 0.0000 0.3445
O ×18 at 0.0292 0.6664 0.4175
Volume 42.2 Å³ per formula unit, formation energy -2.341 eV/atom

### HfRu2Ga
Space group Fm-3m (No. 225), 16 atoms in the conventional cell
Cell: a = 6.215 Å
Hf ×4 at 0.5000 0.0000 0.5000
Ga ×4 at 0.5000 0.0000 0.0000
Ru ×8 at 0.7500 0.7500 0.2500
Volume 60.0 Å³ per formula unit, formation energy -0.655 eV/atom

### YTaSiS2O12
Space group Cc (No. 9), 204 atoms in the conventional cell
Cell: a = 15.490 Å, b = 8.929 Å, c = 22.663 Å, β = 90.21 °
Y ×4 at 0.0047 0.9925 0.6325
Y ×4 at 0.1665 0.4995 0.3030
Y ×4 at 0.3318 0.9913 0.9676
Ta ×4 at 0.0082 0.9952 0.3547
Ta ×4 at 0.1638 0.4864 0.0226
Ta ×4 at 0.3355 0.0050 0.6878
Si ×4 at 0.1476 0.8789 0.7483
Si ×4 at 0.1559 0.7851 0.4160
Si ×4 at 0.4791 0.8824 0.0844
S ×4 at 0.4790 0.7785 0.7506
S ×4 at 0.3699 0.3427 0.7485
S ×4 at 0.0351 0.3344 0.4177
S ×4 at 0.3149 0.3939 0.4175
S ×4 at 0.3177 0.2760 0.0818
S ×4 at 0.2045 0.8313 0.0831
O ×4 at 0.4956 0.6949 0.6981
O ×4 at 0.3974 0.4095 0.6940
O ×4 at 0.0839 0.9058 0.6958
O ×4 at 0.4626 0.3233 0.3018
O ×4 at 0.1006 0.0368 0.3078
O ×4 at 0.4321 0.6348 0.2971
O ×4 at 0.1711 0.6749 0.3639
O ×4 at 0.0638 0.4021 0.3639
O ×4 at 0.2551 0.3808 0.3689
O ×4 at 0.1424 0.3216 0.9772
O ×4 at 0.2744 0.5289 0.9683
O ×4 at 0.0974 0.6353 0.9670
O ×4 at 0.3213 0.2019 0.0259
O ×4 at 0.2256 0.9257 0.0338
O ×4 at 0.4174 0.9314 0.0335
O ×4 at 0.3030 0.8316 0.6315
O ×4 at 0.4382 0.0461 0.6461
O ×4 at 0.2671 0.1426 0.6328
O ×4 at 0.3935 0.6356 0.5938
O ×4 at 0.0001 0.7897 0.5877
O ×4 at 0.1171 0.1435 0.6029
O ×4 at 0.0578 0.8633 0.4058
O ×4 at 0.0338 0.1678 0.4108
O ×4 at 0.3904 0.4864 0.3997
O ×4 at 0.0466 0.6161 0.2643
O ×4 at 0.1701 0.2875 0.2634
O ×4 at 0.2853 0.6027 0.2642
O ×4 at 0.2402 0.3769 0.0816
O ×4 at 0.2153 0.6719 0.0671
O ×4 at 0.0732 0.4750 0.0730
O ×4 at 0.2226 0.0859 0.9258
O ×4 at 0.3454 0.7531 0.9354
O ×4 at 0.4491 0.1177 0.9326
O ×4 at 0.3955 0.8623 0.7434
O ×4 at 0.3640 0.1761 0.7413
O ×4 at 0.2370 0.9725 0.7334
Volume 261.2 Å³ per formula unit, formation energy -2.465 eV/atom

### MoWTe3S
Space group P3m1 (No. 156), 12 atoms in the conventional cell
Cell: a = 3.408 Å, c = 37.148 Å
Te ×1 at 0.6667 0.3333 0.3338
Te ×1 at 0.0000 0.0000 0.0436
Te ×1 at 0.0000 0.0000 0.4253
Te ×1 at 0.0000 0.0000 0.1428
Te ×1 at 0.0000 0.0000 0.5249
Te ×1 at 0.6667 0.3333 0.2345
Mo ×1 at 0.6667 0.3333 0.0931
Mo ×1 at 0.0000 0.0000 0.2842
W ×1 at 0.6667 0.3333 0.4751
W ×1 at 0.0000 0.0000 0.6506
S ×1 at 0.6667 0.3333 0.6906
S ×1 at 0.6667 0.3333 0.6104
Volume 186.8 Å³ per formula unit, formation energy -0.343 eV/atom

### Fe3N
Space group P312 (No. 149), 32 atoms in the conventional cell
Cell: a = 4.644 Å, c = 17.293 Å
Fe ×6 at 0.6737 0.6740 0.9377
Fe ×6 at 0.6662 0.6597 0.1878
Fe ×6 at 0.6667 0.6587 0.6875
Fe ×6 at 0.9925 0.6590 0.5625
N ×2 at 0.0000 0.0000 0.2499
N ×1 at 0.0000 0.0000 0.5000
N ×1 at 0.6667 0.3333 0.0000
N ×2 at 0.3333 0.6667 0.1250
N ×2 at 0.3333 0.6667 0.3750
Volume 40.4 Å³ per formula unit, formation energy -0.006 eV/atom